# Crystal structure (calculated, ±3 kJ/mol per atom)

### Li2Mn3TiO8
Space group P-1 (No. 2), 42 atoms in the conventional cell
Cell: a = 5.680 Å, b = 8.623 Å, c = 10.214 Å, α = 114.82 °, β = 105.62 °, γ = 90.09 °
Li ×1 at 0.0000 0.5000 0.5000; neighbours 6 O at 2.06–2.19 Å
Li ×2 at 0.6367 0.6671 0.3340; neighbours 6 O at 2.06–2.30 Å
Li ×1 at 0.0000 0.0000 0.0000; neighbours 6 O at 2.12–2.23 Å
Li ×2 at 0.8303 0.8304 0.1627; neighbours 6 O at 2.06–2.24 Å
Ti ×2 at 0.1673 0.1653 0.3326; neighbours 6 O at 1.89–2.01 Å, 2 Mn at 2.81–2.87 Å
Ti ×1 at 0.5000 0.5000 0.0000; neighbours 6 O at 1.91–1.99 Å, 2 Mn at 2.84 Å
Mn ×2 at 0.6724 0.1667 0.3328; neighbours 6 O at 1.92–2.23 Å, 2 Ti at 2.81–2.87 Å
Mn ×1 at 0.5000 0.0000 0.5000; neighbours 6 O at 1.90–1.93 Å
Mn ×2 at 0.3389 0.3369 0.1705; neighbours 6 O at 1.89–1.93 Å
Mn ×1 at 0.0000 0.0000 0.5000; neighbours 6 O at 1.90–2.27 Å
Mn ×2 at 0.8347 0.3305 0.1619; neighbours 6 O at 1.90–2.28 Å
Mn ×1 at 0.0000 0.5000 0.0000; neighbours 6 O at 1.90–2.22 Å, 2 Ti at 2.84 Å
O ×2 at 0.6615 0.4108 0.3089; neighbours 3 Mn at 1.90–2.22 Å, 2 Li at 2.12–2.19 Å
O ×2 at 0.4963 0.2121 0.4813; neighbours 2 Mn at 1.92–1.94 Å, 1 Ti at 1.98 Å, 1 Li at 2.08 Å
O ×2 at 0.3190 0.0782 0.6429; neighbours 3 Mn at 1.90–2.23 Å, 2 Li at 2.11–2.21 Å
O ×2 at 0.1543 0.3866 0.3119; neighbours 2 Mn at 1.91–1.94 Å, 1 Ti at 2.01 Å, 1 Li at 2.18 Å
O ×2 at 0.9949 0.2512 0.4773; neighbours 1 Ti at 1.89 Å, 2 Mn at 1.92–2.27 Å, 2 Li at 2.06–2.30 Å
O ×2 at 0.8213 0.0542 0.6463; neighbours 2 Mn at 1.93 Å, 1 Ti at 1.99 Å, 1 Li at 2.24 Å
O ×2 at 0.3526 0.1229 0.1858; neighbours 2 Mn at 1.92–1.94 Å, 1 Ti at 1.97 Å, 1 Li at 2.23 Å
O ×2 at 0.8539 0.0800 0.1867; neighbours 1 Ti at 1.89 Å, 2 Mn at 1.93–2.28 Å, 2 Li at 2.06–2.13 Å
O ×2 at 0.8200 0.5778 0.1431; neighbours 2 Mn at 1.90–2.22 Å, 1 Ti at 1.91 Å, 2 Li at 2.10–2.30 Å
O ×2 at 0.4916 0.7205 0.9809; neighbours 2 Mn at 1.93 Å, 1 Ti at 1.99 Å, 1 Li at 2.15 Å
O ×2 at 0.3247 0.5510 0.1521; neighbours 2 Mn at 1.93–1.97 Å, 1 Ti at 1.96 Å, 1 Li at 2.06 Å
O ×2 at 0.9739 0.7442 0.9767; neighbours 3 Mn at 1.89–2.22 Å, 2 Li at 2.12 Å
Volume 144.5 Å³ per formula unit, formation energy -3107 kJ/mol


# Crystal structures (±0.03 eV/atom)

### LiMnTiO4
Space group C2/c (No. 15), 28 atoms in the conventional cell
Cell: a = 8.166 Å, b = 8.152 Å, c = 5.938 Å, β = 132.54 °
Li ×4 at 0.0000 0.3752 0.7500
Ti ×4 at 0.0000 0.0000 0.5000
Mn ×4 at 0.2500 0.7500 0.0000
O ×8 at 0.2808 0.5109 0.0427
O ×8 at 0.0170 0.2347 0.5009
Volume 72.8 Å³ per formula unit, formation energy -2.652 eV/atom

### Li4MnTi3O8
Space group C2/m (No. 12), 32 atoms in the conventional cell
Cell: a = 10.264 Å, b = 5.970 Å, c = 5.923 Å, β = 125.18 °
Li ×2 at 0.0000 0.5000 0.0000
Li ×4 at 0.7500 0.7500 0.0000
Li ×2 at 0.0000 0.0000 0.0000
Ti ×4 at 0.7500 0.2500 0.5000
Ti ×2 at 0.0000 0.5000 0.5000
Mn ×2 at 0.0000 0.0000 0.5000
O ×4 at 0.7586 0.5000 0.2666
O ×8 at 0.0046 0.2661 0.2654
O ×4 at 0.2465 0.5000 0.2738
Volume 148.3 Å³ per formula unit, formation energy -2.732 eV/atom